Crystal structures of Rb2U2O7 (computed, machine-learned potential, ±1.7 kcal/mol)

1) P-1, 191.9 Å³ per formula unit, relative energy 0.2 kcal/mol
   Rb: 7 to 8 O at 2.73–3.52 Å
   U: 6 to 7 O at 1.84–2.62 Å
   O: 1 to 3 U at 1.84–2.62 Å, 1 to 3 Rb at 2.73–3.52 Å

2) P2_1/c, 192.7 Å³ per formula unit, relative energy 0.0 kcal/mol
   Rb: 8 O at 2.76–3.57 Å
   U: 6 O at 1.86–2.29 Å
   O: 1 to 3 U at 1.86–2.29 Å, 1 to 3 Rb at 2.76–3.57 Å

3) Pm, 194.1 Å³ per formula unit, relative energy 15.8 kcal/mol
   Rb: 7 to 8 O at 2.78–3.46 Å
   U: 6 to 7 O at 1.84–2.55 Å
   O: 1 to 3 U at 1.84–2.55 Å, 1 to 3 Rb at 2.78–3.46 Å

* * *

Relaxed crystal structure (±4 kJ/mol per atom)

### RbU3F13
Space group Pmc2_1 (No. 26), 34 atoms in the conventional cell
Cell: a = 7.967 Å, b = 7.302 Å, c = 8.445 Å
Rb ×2 at 0.0000 0.8941 0.7331
U ×4 at 0.7528 0.3961 0.8733
U ×2 at 0.5000 0.1088 0.5379
F ×4 at 0.6727 0.3061 0.4031
F ×4 at 0.6956 0.1131 0.9951
F ×4 at 0.7570 0.1765 0.6821
F ×4 at 0.8029 0.5478 0.6351
F ×2 at 0.0000 0.5620 0.8866
F ×2 at 0.0000 0.2278 0.9073
F ×2 at 0.5000 0.3988 0.9982
F ×2 at 0.5000 0.3621 0.7162
F ×2 at 0.5000 0.9670 0.7731
Volume 245.7 Å³ per formula unit, formation energy -6438 kJ/mol